GTiO3 in R-3 (No. 148): G = Mn, Fe, Co, Ni and Zn (calculated, ±0.7 kcal/mol per atom)

compound	a (Å)	c (Å)	volume per formula unit (Å³)	G–O distance (Å)	energy of formation (kcal/mol)
MnTiO3	5.123	14.207	53.8	2.10	-330
FeTiO3	5.065	13.998	51.8	2.07	-297
CoTiO3	5.051	13.828	50.9	2.04	-289
NiTiO3	5.015	13.707	49.8	2.04	-287
ZnTiO3	5.060	13.854	51.2	2.02	-312

TTmHg2 in Fm-3m (No. 225): T = Dy, Er, Yb and Lu (±1.2 kcal/mol per atom)

compound,a (Å),volume per formula unit (Å³),T–Hg distance (Å),formation energy from the elements (kcal/mol)
DyTmHg2,7.274,96.2,3.15,-60
ErTmHg2,7.248,95.2,3.14,-60
YbTmHg2,7.309,97.6,3.16,-59
LuTmHg2,7.210,93.7,3.12,-58

TTmIn2 in Fm-3m (No. 225): T = Ce, Nd, Sm, Tb, Dy, Ho and Er (±0.05 eV/atom)

compound: CeTmIn2, NdTmIn2, SmTmIn2, TbTmIn2, DyTmIn2, HoTmIn2, ErTmIn2
a (Å): 7.553, 7.498, 7.467, 7.409, 7.394, 7.376, 7.364
volume per formula unit (Å³): 107.7, 105.4, 104.1, 101.7, 101.0, 100.3, 99.8
T–In distance (Å): 3.27, 3.25, 3.23, 3.21, 3.20, 3.19, 3.19
formation energy (eV/atom): −0.567, −0.588, −0.588, −0.574, −0.576, −0.576, −0.567

LTmZn2 in Fm-3m (No. 225): L = Nd, Er, Yb and Lu (±5 kJ/mol per atom)

compound,a (Å),volume per formula unit (Å³),L–Zn distance (Å),formation energy (kJ/mol)
NdTmZn2,7.147,91.3,3.09,−133
ErTmZn2,7.004,85.9,3.03,−144
YbTmZn2,7.073,88.5,3.06,−115
LuTmZn2,6.970,84.6,3.02,−137